# Crystal structures (computed, from a machine-learned potential, ±5 kJ/mol per atom)

TbNi2Al3
Space group P6/mmm (No. 191), 18 atoms in the conventional cell
Cell: a = 8.999 Å, c = 4.053 Å
Tb ×2; neighbours 6 Ni at 3.11 Å, 12 Al at 3.18–3.29 Å, 2 Tb at 4.05 Å
Tb ×1; neighbours 6 Ni at 2.83 Å, 12 Al at 3.35 Å, 2 Tb at 4.05 Å
Al ×3; neighbours 4 Ni at 2.49 Å, 4 Al at 2.73 Å, 4 Tb at 3.29 Å
Al ×6; neighbours 4 Ni at 2.48 Å, 4 Al at 2.67–2.73 Å, 4 Tb at 3.18–3.35 Å
Ni ×6; neighbours 6 Al at 2.48 Å, 2 Ni at 2.83 Å, 3 Tb at 2.83–3.11 Å
Volume 94.8 Å³ per formula unit, formation energy -381 kJ/mol
Same arrangement of atoms: YNi2Al3, DyNi2Al3, EuPd2Al3, HoNi2Al3

Cs2NaAu3C6N6
Space group P6_3/mmc (No. 194), 36 atoms in the conventional cell
Cell: a = 6.837 Å, c = 18.330 Å
Cs ×4; neighbours 9 N at 3.24–3.43 Å
Na ×2; neighbours 6 N at 2.43 Å
Au ×6; neighbours 2 C at 1.98 Å, 2 Au at 3.35 Å
C ×12; neighbours 1 N at 1.16 Å, 1 Au at 1.98 Å
N ×12; neighbours 1 C at 1.16 Å, 1 Na at 2.43 Å, 3 Cs at 3.24–3.43 Å
Volume 371.1 Å³ per formula unit, formation energy -161 kJ/mol

KCa4Si8O28F
Space group P1 (No. 1), 84 atoms in the conventional cell
Cell: a = 9.644 Å, b = 9.651 Å, c = 14.339 Å, α = 89.99 °, β = 89.97 °, γ = 86.38 °
K: neighbours 8 O at 2.74–3.03 Å
Ca: neighbours 4 to 6 O at 2.26–2.79 Å, 1 F at 2.21–2.31 Å
Si: neighbours 4 O at 1.58–1.65 Å
O: neighbours 0 to 2 Si at 1.58–1.65 Å, 0 to 1 K at 2.74–3.03 Å, 0 to 2 Ca at 2.26–2.79 Å, 0 to 1 O at 1.20 Å
F: neighbours 4 Ca at 2.21–2.31 Å
Volume 665.9 Å³ per formula unit, formation energy -10519 kJ/mol

NdFe2Si2
Space group I4/mmm (No. 139), 10 atoms in the conventional cell
Cell: a = 4.001 Å, c = 9.768 Å
Nd ×2; neighbours 10 Si at 3.12–3.57 Å, 8 Fe at 3.16 Å, 4 Nd at 4.00 Å
Fe ×4; neighbours 4 Si at 2.30 Å, 4 Fe at 2.83 Å, 4 Nd at 3.16 Å
Si ×4; neighbours 4 Fe at 2.30 Å, 1 Si at 2.63 Å, 5 Nd at 3.12–3.57 Å
Volume 78.2 Å³ per formula unit, formation energy -292 kJ/mol
Same arrangement of atoms: LaCo2Ge2, TmRh2Si2, HoFe2Si2, SrRu2Sb2

CuWSe2
Space group R-3m (No. 166), 24 atoms in the conventional cell
Cell: a = 3.238 Å, c = 48.920 Å
Cu ×6; neighbours 1 Se at 2.41 Å, 3 Cu at 2.44 Å
W ×6; neighbours 6 Se at 2.52 Å
Se ×6; neighbours 3 W at 2.52 Å
Se ×6; neighbours 1 Cu at 2.41 Å, 3 W at 2.52 Å
Volume 74.0 Å³ per formula unit, formation energy -114 kJ/mol

Li9Co5Mn2O16
Space group P1 (No. 1), 32 atoms in the conventional cell
Cell: a = 4.864 Å, b = 5.614 Å, c = 9.522 Å, α = 98.45 °, β = 94.80 °, γ = 90.00 °
Li ×1; neighbours 6 O at 1.93–2.27 Å
Li ×1; neighbours 6 O at 1.97–2.24 Å
Li ×1; neighbours 6 O at 2.00–2.22 Å
Li ×1; neighbours 6 O at 1.93–2.19 Å
Li ×1; neighbours 6 O at 1.95–2.24 Å
Li ×1; neighbours 6 O at 1.96–2.26 Å
Li ×1; neighbours 6 O at 1.94–2.27 Å
Li ×1; neighbours 6 O at 1.92–2.19 Å
Li ×1; neighbours 6 O at 1.99–2.04 Å
Mn ×1; neighbours 6 O at 1.90–1.91 Å
Mn ×1; neighbours 6 O at 1.87–1.95 Å
Co ×1; neighbours 6 O at 1.89–1.93 Å
Co ×1; neighbours 6 O at 1.90–1.92 Å
Co ×1; neighbours 6 O at 1.91–1.93 Å
Co ×1; neighbours 6 O at 1.89–1.93 Å
Co ×1; neighbours 6 O at 1.91–1.94 Å
O ×1; neighbours 1 Mn at 1.90 Å, 2 Co at 1.92 Å, 3 Li at 2.16–2.26 Å
O ×1; neighbours 1 Mn at 1.87 Å, 1 Co at 1.92 Å, 4 Li at 1.94–2.03 Å
O ×1; neighbours 1 Mn at 1.91 Å, 2 Co at 1.92 Å, 3 Li at 2.14–2.18 Å
O ×1; neighbours 3 Co at 1.89 Å, 3 Li at 2.19–2.27 Å
O ×1; neighbours 2 Co at 1.92–1.94 Å, 1 Mn at 1.95 Å, 3 Li at 2.01–2.04 Å
O ×1; neighbours 1 Mn at 1.91 Å, 2 Co at 1.91 Å, 3 Li at 2.17–2.23 Å
O ×1; neighbours 2 Co at 1.91 Å, 4 Li at 1.92–1.99 Å
O ×1; neighbours 1 Mn at 1.89 Å, 1 Co at 1.93 Å, 4 Li at 1.94–2.04 Å
O ×1; neighbours 1 Mn at 1.90 Å, 1 Co at 1.93 Å, 4 Li at 1.94–2.03 Å
O ×1; neighbours 3 Co at 1.90 Å, 3 Li at 2.16–2.23 Å
O ×1; neighbours 2 Co at 1.91–1.94 Å, 1 Mn at 1.95 Å, 3 Li at 2.01–2.04 Å
O ×1; neighbours 2 Co at 1.91 Å, 4 Li at 1.93–1.99 Å
O ×1; neighbours 1 Mn at 1.91 Å, 2 Co at 1.93 Å, 3 Li at 2.14–2.17 Å
O ×1; neighbours 1 Mn at 1.87 Å, 1 Co at 1.92 Å, 4 Li at 1.93–2.03 Å
O ×1; neighbours 1 Mn at 1.90 Å, 2 Co at 1.91 Å, 3 Li at 2.19–2.27 Å
O ×1; neighbours 1 Mn at 1.90 Å, 2 Co at 1.91 Å, 3 Li at 2.16–2.24 Å
Volume 256.3 Å³ per formula unit, formation energy -5873 kJ/mol

MgMo2S4
Space group R-3m (No. 166), 21 atoms in the conventional cell
Cell: a = 3.159 Å, c = 43.864 Å
Mg ×3; neighbours 2 S at 2.68 Å
Mo ×6; neighbours 6 S at 2.39–2.41 Å
S ×6; neighbours 3 Mo at 2.41 Å, 1 Mg at 2.68 Å
S ×6; neighbours 3 Mo at 2.39 Å
Volume 126.4 Å³ per formula unit, formation energy -550 kJ/mol

NaNd3MnTi3O12
Space group P2_1 (No. 4), 40 atoms in the conventional cell
Cell: a = 5.567 Å, b = 5.415 Å, c = 15.477 Å, β = 90.24 °
Na ×2; neighbours 9 O at 2.31–3.04 Å
Nd ×2; neighbours 10 O at 2.24–3.33 Å
Nd ×2; neighbours 11 O at 2.37–3.29 Å
Nd ×2; neighbours 10 O at 2.24–3.28 Å
Ti ×2; neighbours 6 O at 1.89–2.11 Å
Ti ×2; neighbours 6 O at 1.89–2.12 Å
Ti ×2; neighbours 6 O at 1.84–2.15 Å
Mn ×2; neighbours 6 O at 2.03–2.19 Å
O ×2; neighbours 1 Ti at 1.89 Å, 1 Mn at 2.19 Å, 4 Nd at 2.34–3.33 Å
O ×2; neighbours 2 Ti at 1.92–1.96 Å, 1 Na at 2.31 Å, 2 Nd at 2.48–3.16 Å
O ×2; neighbours 2 Ti at 1.84–2.12 Å, 1 Na at 2.38 Å, 2 Nd at 2.54–2.90 Å
O ×2; neighbours 2 Mn at 2.03 Å, 3 Nd at 2.24–2.64 Å
O ×2; neighbours 2 Ti at 1.89–2.03 Å, 2 Nd at 2.38–3.29 Å, 2 Na at 2.64–2.66 Å
O ×2; neighbours 2 Mn at 2.03 Å, 3 Nd at 2.24–2.67 Å
O ×2; neighbours 2 Ti at 2.03–2.05 Å, 3 Nd at 2.50–2.71 Å
O ×2; neighbours 2 Ti at 1.95–2.00 Å, 2 Nd at 2.37–2.73 Å, 1 Na at 2.80 Å
O ×2; neighbours 2 Ti at 1.91–2.11 Å, 1 Na at 2.43 Å, 2 Nd at 2.51–2.64 Å
O ×2; neighbours 2 Ti at 1.89–2.15 Å, 2 Nd at 2.45–2.56 Å, 1 Na at 2.84 Å
O ×2; neighbours 2 Ti at 1.94–1.97 Å, 2 Nd at 2.37–3.09 Å, 2 Na at 2.58–3.04 Å
O ×2; neighbours 1 Ti at 1.89 Å, 1 Mn at 2.18 Å, 4 Nd at 2.37–3.28 Å
Volume 233.3 Å³ per formula unit, formation energy -6386 kJ/mol